## Relaxed crystal structures (calculated, machine-learned potential, ±0.07 eV per atom)

### Sr3Bi2N4
Space group P-1 (No. 2), 18 atoms in the conventional cell
Cell: a = 5.479 Å, b = 7.078 Å, c = 9.740 Å, α = 87.93 °, β = 76.14 °, γ = 85.12 °
Sr ×2 at 0.0197 0.7486 1.0000; neighbours 6 N at 2.55–3.11 Å
Sr ×2 at 0.5834 0.9829 0.8090; neighbours 5 N at 2.50–2.77 Å
Sr ×2 at 0.2062 0.7015 0.6107; neighbours 3 N at 2.45–2.59 Å
Bi ×2 at 0.4346 0.5381 0.1892; neighbours 4 N at 2.15–2.89 Å
Bi ×2 at 0.1600 0.2119 0.6384; neighbours 3 N at 2.17–2.25 Å
N ×2 at 0.5163 0.7466 0.0226; neighbours 2 Bi at 2.15–2.89 Å, 4 Sr at 2.50–2.78 Å
N ×2 at 0.0978 0.9774 0.7888; neighbours 1 Bi at 2.17 Å, 5 Sr at 2.55–2.80 Å
N ×2 at 0.0205 0.5428 0.2235; neighbours 2 Bi at 2.21–2.25 Å, 3 Sr at 2.52–3.11 Å
N ×2 at 0.5470 0.2624 0.6332; neighbours 2 Bi at 2.17–2.30 Å, 2 Sr at 2.45–2.60 Å
Volume 182.7 Å³ per formula unit, formation energy -2.30 eV per formula unit

---

### BiTeN
Space group P4/nmm (No. 129), 6 atoms in the conventional cell, origin choice 2
Cell: a = 4.006 Å, c = 9.251 Å
Bi ×2 at 0.2500 0.2500 0.1203; neighbours 4 N at 2.29 Å
Te ×2 at 0.2500 0.2500 0.5489; neighbours 4 Te at 2.97 Å
N ×2 at 0.2500 0.7500 0.0000; neighbours 4 Bi at 2.29 Å
Volume 74.2 Å³ per formula unit, formation energy 1.75 eV per formula unit

---

### Bi4Te3N2
Space group C2/m (No. 12), 18 atoms in the conventional cell
Cell: a = 14.535 Å, b = 4.041 Å, c = 9.486 Å, β = 121.77 °
Bi ×4 at 0.3693 0.5000 0.0809; neighbours 3 N at 2.26–2.38 Å, 3 Te at 3.39–3.47 Å
Bi ×4 at 0.1927 0.5000 0.6303; neighbours 1 N at 2.24 Å, 5 Te at 3.04–3.56 Å
Te ×2 at 0.5000 0.5000 0.5000; neighbours 6 Bi at 3.13–3.39 Å
Te ×4 at 0.6236 0.0000 0.2104; neighbours 5 Bi at 3.04–3.56 Å
N ×4 at 0.1953 0.5000 0.8689; neighbours 4 Bi at 2.24–2.38 Å
Volume 236.9 Å³ per formula unit, formation energy 2.09 eV per formula unit

---

### BiU2N2
Space group I4/mmm (No. 139), 10 atoms in the conventional cell
Cell: a = 3.916 Å, c = 12.500 Å
U ×4 at 0.5000 0.5000 0.8394; neighbours 4 N at 2.25 Å
Bi ×2 at 0.5000 0.5000 0.5000
N ×4 at 0.0000 0.5000 0.7500; neighbours 4 U at 2.25 Å
Volume 95.8 Å³ per formula unit, formation energy -6.66 eV per formula unit

---

### Zn3Bi3N5
Space group P-1 (No. 2), 22 atoms in the conventional cell
Cell: a = 6.141 Å, b = 6.191 Å, c = 9.478 Å, α = 88.25 °, β = 83.48 °, γ = 86.65 °
Zn ×2 at 0.0856 0.7070 0.9564; neighbours 4 N at 1.98–2.19 Å
Zn ×2 at 0.3285 0.1307 0.4928; neighbours 3 N at 1.93–2.01 Å
Zn ×2 at 0.9017 0.0936 0.7064; neighbours 4 N at 2.00–2.29 Å
Bi ×2 at 0.1839 0.6143 0.5927; neighbours 4 N at 2.19–2.90 Å
Bi ×2 at 0.4395 0.1069 0.8474; neighbours 3 N at 2.19–2.23 Å
Bi ×2 at 0.3324 0.4065 0.1643; neighbours 3 N at 2.20–2.29 Å
N ×2 at 0.9786 0.7757 0.7672; neighbours 2 Zn at 2.00–2.08 Å, 2 Bi at 2.19–2.29 Å
N ×2 at 0.0548 0.2862 0.5573; neighbours 2 Zn at 1.93–2.01 Å, 2 Bi at 2.21–2.27 Å
N ×2 at 0.2399 0.3815 0.9481; neighbours 2 Zn at 2.18–2.19 Å, 2 Bi at 2.20 Å
N ×2 at 0.5654 0.1297 0.6224; neighbours 3 Zn at 2.01–2.29 Å, 2 Bi at 2.19–2.90 Å
N ×2 at 0.7563 0.2480 0.8774; neighbours 2 Zn at 1.98–2.00 Å, 2 Bi at 2.21–2.23 Å
Volume 178.6 Å³ per formula unit, formation energy 5.31 eV per formula unit

---

### Na3Bi
Space group Fm-3m (No. 225), 16 atoms in the conventional cell
Cell: a = 7.571 Å
Na ×8 at 0.2500 0.7500 0.2500; neighbours 10 Na at 3.28–3.79 Å, 4 Bi at 3.28 Å
Na ×4 at 0.5000 0.0000 0.5000; neighbours 8 Na at 3.28 Å, 6 Bi at 3.79 Å
Bi ×4 at 0.0000 0.0000 0.5000; neighbours 14 Na at 3.28–3.79 Å
Volume 108.5 Å³ per formula unit, formation energy -1.86 eV per formula unit